Relaxed crystal structures (computed, machine-learned potential, ±0.05 eV per atom)

### Sr2TlIn
Space group Fm-3m (No. 225), 16 atoms in the conventional cell
Cell: a = 8.039 Å
Sr ×8 at 0.7500 0.7500 0.7500
Tl ×4 at 0.0000 0.5000 0.0000
In ×4 at 0.5000 0.0000 0.5000
Volume 129.9 Å³ per formula unit, formation energy -2.02 eV per formula unit

### CuCrZrS4
Space group Pnma (No. 62), 28 atoms in the conventional cell
Cell: a = 11.548 Å, b = 3.556 Å, c = 12.300 Å
Zr ×4 at 0.6479 0.2500 0.6791
Cr ×4 at 0.6094 0.2500 0.0653
Cu ×4 at 0.6146 0.7500 0.4771
S ×4 at 0.5006 0.7500 0.6292
S ×4 at 0.5227 0.2500 0.8852
S ×4 at 0.7156 0.2500 0.2391
S ×4 at 0.7409 0.7500 0.0032
Volume 126.3 Å³ per formula unit, formation energy -7.38 eV per formula unit

### Sm4Rh
Space group I4_1/amd (No. 141), 20 atoms in the conventional cell, origin choice 2
Cell: a = 8.622 Å, c = 8.037 Å
Sm ×16 at 0.5000 0.5512 0.7133
Rh ×4 at 0.0000 0.2500 0.8750
Volume 149.4 Å³ per formula unit, formation energy -1.47 eV per formula unit

---

Relaxed crystal structures (±5 kJ/mol per atom)

### CaC12
Space group P1 (No. 1), 13 atoms in the conventional cell
Cell: a = 3.452 Å, b = 3.528 Å, c = 13.478 Å, α = 83.35 °, β = 83.20 °, γ = 87.68 °
Ca ×1 at 0.8222 0.7463 0.8031; neighbours 8 C at 2.41–3.04 Å, 4 Ca at 3.45–3.53 Å
C ×1 at 0.8474 0.2678 0.5091; neighbours 3 C at 1.32–1.53 Å
C ×1 at 0.9910 0.9168 0.5083; neighbours 2 C at 1.32 Å
C ×1 at 0.6966 0.9215 0.0268; neighbours 3 C at 1.40–1.50 Å
C ×1 at 0.5172 0.4413 0.4511; neighbours 3 C at 1.33–1.53 Å
C ×1 at 0.7038 0.3190 0.0267; neighbours 3 C at 1.40–1.50 Å
C ×1 at 0.1354 0.5658 0.5089; neighbours 3 C at 1.32–1.53 Å
C ×1 at 0.3117 0.2328 0.7996; neighbours 1 C at 1.26 Å, 4 Ca at 2.41–2.59 Å
C ×1 at 0.0004 0.6170 0.0267; neighbours 3 C at 1.38–1.50 Å
C ×1 at 0.5618 0.4826 0.3508; neighbours 2 C at 1.29–1.33 Å
C ×1 at 0.4001 0.6235 0.0267; neighbours 3 C at 1.38–1.50 Å
C ×1 at 0.6039 0.5233 0.2542; neighbours 1 C at 1.29 Å
C ×1 at 0.4085 0.3424 0.7081; neighbours 1 C at 1.26 Å, 4 Ca at 2.59–3.04 Å
Volume 161.8 Å³ per formula unit, formation energy 1280 kJ/mol

### Nd4Zn11
Space group Cm (No. 8), 60 atoms in the conventional cell
Cell: a = 22.776 Å, b = 4.252 Å, c = 15.156 Å, β = 123.73 °
Nd ×2 at 0.2041 0.5000 0.9681; neighbours 11 Zn at 3.01–3.55 Å, 9 Nd at 3.95–4.84 Å
Nd ×2 at 0.0745 0.5000 0.0849; neighbours 10 Zn at 3.02–3.69 Å, 8 Nd at 3.54–4.93 Å
Nd ×2 at 0.9973 0.5000 0.2826; neighbours 15 Zn at 3.08–3.89 Å, 5 Nd at 3.89–4.25 Å
Nd ×2 at 0.2022 0.5000 0.4749; neighbours 11 Zn at 2.99–3.64 Å, 9 Nd at 3.89–4.93 Å
Nd ×2 at 0.0699 0.5000 0.5845; neighbours 10 Zn at 3.01–3.62 Å, 8 Nd at 3.59–4.84 Å
Nd ×2 at 0.2226 0.0000 0.7084; neighbours 9 Zn at 2.95–3.26 Å, 8 Nd at 3.59–4.69 Å
Nd ×2 at 0.2235 0.0000 0.2038; neighbours 9 Zn at 2.95–3.27 Å, 8 Nd at 3.54–4.88 Å
Nd ×2 at 0.4960 0.0000 0.7805; neighbours 15 Zn at 3.10–3.89 Å, 5 Nd at 3.91–4.25 Å
Zn ×2 at 0.5996 0.5000 0.9552; neighbours 2 Zn at 2.70–2.78 Å, 7 Nd at 3.12–3.22 Å
Zn ×2 at 0.0985 0.0000 0.4583; neighbours 2 Zn at 2.68–2.85 Å, 7 Nd at 3.08–3.23 Å
Zn ×2 at 0.1206 0.0000 0.2909; neighbours 3 Zn at 2.58–2.93 Å, 7 Nd at 3.16–3.47 Å
Zn ×2 at 0.1140 0.0000 0.7845; neighbours 2 Zn at 2.60–2.78 Å, 7 Nd at 3.18–3.40 Å
Zn ×2 at 0.3377 0.5000 0.7320; neighbours 7 Zn at 2.55–2.79 Å, 5 Nd at 3.24–3.89 Å
Zn ×2 at 0.8379 0.0000 0.2310; neighbours 7 Zn at 2.54–2.76 Å, 5 Nd at 3.21–3.89 Å
Zn ×2 at 0.8225 0.5000 0.1288; neighbours 6 Zn at 2.51–2.83 Å, 4 Nd at 3.04–3.31 Å
Zn ×2 at 0.4702 0.5000 0.9225; neighbours 5 Zn at 2.60–2.79 Å, 4 Nd at 3.12–3.30 Å
Zn ×2 at 0.9955 0.0000 0.1200; neighbours 5 Zn at 2.52–2.72 Å, 4 Nd at 3.02–3.24 Å
Zn ×2 at 0.8793 0.0000 0.1036; neighbours 7 Zn at 2.52–2.75 Å, 3 Nd at 3.32 Å
Zn ×2 at 0.9687 0.0000 0.4197; neighbours 5 Zn at 2.59–2.76 Å, 4 Nd at 3.11–3.28 Å
Zn ×2 at 0.3252 0.5000 0.8901; neighbours 8 Zn at 2.57–2.99 Å, 3 Nd at 3.23–3.55 Å
Zn ×2 at 0.3908 0.0000 0.8512; neighbours 8 Zn at 2.53–2.84 Å, 3 Nd at 3.12–3.69 Å
Zn ×2 at 0.3197 0.0000 0.6273; neighbours 6 Zn at 2.55–2.83 Å, 4 Nd at 3.07–3.34 Å
Zn ×2 at 0.2853 0.0000 0.9391; neighbours 4 Zn at 2.51–2.58 Å, 3 Nd at 2.95–3.01 Å
Zn ×2 at 0.8229 0.0000 0.3888; neighbours 8 Zn at 2.60–2.92 Å, 3 Nd at 3.23–3.64 Å
Zn ×2 at 0.9213 0.5000 0.0393; neighbours 8 Zn at 2.53–2.99 Å, 2 Nd at 3.08–3.16 Å
Zn ×2 at 0.9877 0.0000 0.6113; neighbours 5 Zn at 2.49–2.69 Å, 4 Nd at 3.01–3.25 Å
Zn ×2 at 0.8909 0.5000 0.3516; neighbours 8 Zn at 2.54–2.87 Å, 3 Nd at 3.13–3.62 Å
Zn ×2 at 0.3748 0.5000 0.6015; neighbours 7 Zn at 2.49–2.75 Å, 3 Nd at 3.28–3.34 Å
Zn ×2 at 0.2751 0.0000 0.4307; neighbours 5 Zn at 2.56–2.93 Å, 3 Nd at 2.95–2.99 Å
Zn ×2 at 0.9118 0.5000 0.5347; neighbours 8 Zn at 2.54–2.92 Å, 2 Nd at 3.10–3.25 Å
Volume 305.2 Å³ per formula unit, formation energy -351 kJ/mol

### TiSO5
Space group P1 (No. 1), 112 atoms in the conventional cell
Cell: a = 5.150 Å, b = 10.892 Å, c = 25.604 Å, α = 89.68 °, β = 89.54 °, γ = 89.87 °
Ti: neighbours 6 O at 1.68–2.26 Å
S: neighbours 4 O at 1.44–1.48 Å
O: neighbours 0 to 1 S at 1.44–1.48 Å, 1 to 2 Ti at 1.68–2.26 Å
Volume 89.8 Å³ per formula unit, formation energy -1527 kJ/mol

### CsSmBr3
Space group Pnma (No. 62), 20 atoms in the conventional cell
Cell: a = 8.420 Å, b = 11.661 Å, c = 8.019 Å
Cs ×4 at 0.9331 0.7500 0.0211; neighbours 9 Br at 3.59–4.55 Å
Sm ×4 at 0.5000 0.5000 0.0000; neighbours 6 Br at 2.99–3.01 Å
Br ×8 at 0.7003 0.5418 0.3045; neighbours 2 Sm at 3.01 Å, 3 Cs at 3.59–3.98 Å
Br ×4 at 0.0152 0.7500 0.5818; neighbours 2 Sm at 2.99 Å, 3 Cs at 3.59–4.55 Å
Volume 196.8 Å³ per formula unit, formation energy -1080 kJ/mol

### CaPdCd2
Space group Pnma (No. 62), 16 atoms in the conventional cell
Cell: a = 7.888 Å, b = 8.063 Å, c = 5.512 Å
Ca ×4 at 0.0331 0.7500 0.8975; neighbours 3 Pd at 2.93–3.10 Å, 10 Cd at 3.32–3.42 Å, 4 Ca at 4.22–4.27 Å
Cd ×8 at 0.1724 0.5556 0.4057; neighbours 3 Pd at 2.76–2.80 Å, 4 Cd at 3.05–3.15 Å, 5 Ca at 3.32–3.42 Å
Pd ×4 at 0.3782 0.7500 0.1184; neighbours 6 Cd at 2.76–2.80 Å, 3 Ca at 2.93–3.10 Å
Volume 87.6 Å³ per formula unit, formation energy -193 kJ/mol

### NdCrO5
Space group P2_1/c (No. 14), 56 atoms in the conventional cell
Cell: a = 8.538 Å, b = 10.796 Å, c = 11.639 Å, β = 132.87 °
Nd ×4 at 0.7812 0.0376 0.1565; neighbours 9 O at 2.35–2.72 Å
Nd ×4 at 0.2586 0.0648 0.1819; neighbours 9 O at 2.34–3.11 Å
Cr ×4 at 0.8353 0.3103 0.9808; neighbours 4 O at 1.63–1.70 Å
Cr ×4 at 0.3696 0.3020 0.0222; neighbours 4 O at 1.63–1.69 Å
O ×4 at 0.8827 0.1600 0.0381; neighbours 1 Cr at 1.70 Å, 3 Nd at 2.45–3.11 Å
O ×4 at 0.5989 0.3496 0.9088; neighbours 1 Cr at 1.63 Å, 1 Nd at 2.41 Å
O ×4 at 0.8429 0.3267 0.8455; neighbours 1 Cr at 1.63 Å, 1 Nd at 2.38 Å
O ×4 at 0.0152 0.3978 0.1327; neighbours 1 Cr at 1.64 Å, 1 Nd at 2.35 Å
O ×4 at 0.2707 0.2673 0.0981; neighbours 1 Cr at 1.63 Å, 1 Nd at 2.43 Å
O ×4 at 0.1890 0.3754 0.8522; neighbours 1 Cr at 1.66 Å, 2 Nd at 2.51–2.72 Å
O ×4 at 0.4398 0.1680 0.9923; neighbours 1 Cr at 1.69 Å, 2 Nd at 2.56–2.65 Å
O ×4 at 0.5780 0.3901 0.1463; neighbours 1 Cr at 1.63 Å, 1 Nd at 2.39 Å
O ×4 at 0.9669 0.9449 0.0947; neighbours 3 Nd at 2.34–2.38 Å
O ×4 at 0.5250 0.9961 0.8746; neighbours 3 Nd at 2.41–2.45 Å
Volume 98.3 Å³ per formula unit, formation energy -1491 kJ/mol